## Nb10Ge7 polymorphs (computed, ±7 meV/atom)

1) P-3m1, 281.1 Å³ per formula unit, energy above the lowest 0 meV/atom; a = 13.455 Å, c = 5.377 Å
   Nb: 6 Ge at 2.51–2.97 Å, 8 to 10 Nb at 2.69–3.57 Å
   Ge: 6 to 9 Nb at 2.51–2.97 Å

2) P-1, 294.7 Å³ per formula unit, energy above the lowest 314 meV/atom; a = 7.198 Å, b = 11.770 Å, c = 11.864 Å, α = 61.7 °, β = 87.5 °, γ = 88.5 °
   Nb: 4 to 7 Ge at 2.54–3.23 Å, 6 to 10 Nb at 2.72–4.01 Å
   Ge: 5 to 12 Nb at 2.54–3.23 Å, 0 to 2 Ge at 2.66–2.72 Å

3) P-31m, 281.0 Å³ per formula unit, energy above the lowest 0 meV/atom; a = 7.769 Å, c = 5.376 Å
   Nb: 6 Ge at 2.51–2.95 Å, 8 to 10 Nb at 2.69–3.56 Å
   Ge: 6 to 9 Nb at 2.51–2.95 Å